# Crystal structures (calculated, from a machine-learned potential, ±1.2 kcal/mol per atom)

MgHg4Cr4H4O18
Space group C2 (No. 5), 62 atoms in the conventional cell
Cell: a = 11.585 Å, b = 5.318 Å, c = 13.543 Å, β = 94.25 °
Mg ×2 at 0.5000 0.3749 0.5000; neighbours 5 O at 1.95–2.13 Å
Cr ×4 at 0.5586 0.1833 0.3182; neighbours 4 O at 1.60–1.86 Å
Cr ×4 at 0.3084 0.7994 0.1445; neighbours 4 O at 1.60–1.71 Å
Hg ×4 at 0.2652 0.2557 0.3423; neighbours 4 O at 2.01–2.75 Å
Hg ×4 at 0.5889 0.7114 0.1166; neighbours 7 O at 2.05–2.70 Å
H ×4 at 0.5304 0.8526 0.5532; neighbours 1 O at 0.98 Å
H ×4 at 0.5441 0.2312 0.9610; neighbours 1 O at 0.97 Å
O ×4 at 0.4286 0.1594 0.3907; neighbours 1 Cr at 1.86 Å, 1 Mg at 2.00 Å, 1 Hg at 2.02 Å
O ×4 at 0.4257 0.8409 0.0764; neighbours 1 Cr at 1.71 Å, 2 Hg at 2.05–2.70 Å
O ×4 at 0.6379 0.3406 0.4052; neighbours 1 Cr at 1.66 Å, 1 Mg at 2.13 Å
O ×4 at 0.7172 0.1198 0.0842; neighbours 1 Cr at 1.60 Å, 1 Hg at 2.69 Å
O ×4 at 0.6016 0.8637 0.3041; neighbours 1 Cr at 1.79 Å, 2 Hg at 2.01–2.66 Å
O ×4 at 0.2515 0.0908 0.1636; neighbours 1 Cr at 1.71 Å, 2 Hg at 2.05–2.57 Å
O ×4 at 0.5237 0.3061 0.2121; neighbours 1 Cr at 1.60 Å, 1 Hg at 2.65 Å
O ×4 at 0.3436 0.6795 0.2514; neighbours 1 Cr at 1.61 Å, 1 Hg at 2.75 Å
O ×2 at 0.5000 0.7419 0.5000; neighbours 2 H at 0.98 Å, 1 Mg at 1.95 Å
O ×2 at 0.5000 0.3438 0.0000; neighbours 2 H at 0.97 Å, 2 Hg at 2.67 Å
Volume 416.0 Å³ per formula unit, formation energy -929 kcal/mol

MgHg4Cr4H4O18
Space group P1 (No. 1), 31 atoms in the conventional cell
Cell: a = 5.745 Å, b = 6.285 Å, c = 12.874 Å, α = 76.54 °, β = 80.84 °, γ = 63.95 °
Mg ×1 at 0.9978 0.6759 0.6820; neighbours 5 O at 1.97–2.09 Å
Cr ×1 at 0.0199 0.7499 0.4037; neighbours 4 O at 1.60–1.85 Å
Cr ×1 at 0.6135 0.7063 0.0748; neighbours 4 O at 1.61–1.73 Å
Cr ×1 at 0.1265 0.1766 0.5905; neighbours 4 O at 1.60–1.81 Å
Cr ×1 at 0.2635 0.3385 0.9170; neighbours 4 O at 1.59–1.76 Å
Hg ×1 at 0.6342 0.3561 0.3645; neighbours 3 O at 2.02–2.69 Å
Hg ×1 at 0.8540 0.0306 0.1659; neighbours 5 O at 2.08–2.54 Å
Hg ×1 at 0.5352 0.5895 0.5892; neighbours 4 O at 2.01–2.61 Å
Hg ×1 at 0.0730 0.9163 0.8889; neighbours 4 O at 2.02–2.67 Å
H ×1 at 0.2823 0.2861 0.1928; neighbours 1 O at 0.97 Å
H ×1 at 0.3048 0.0907 0.2928; neighbours 1 O at 0.97 Å
H ×1 at 0.6228 0.7852 0.8238; neighbours 1 O at 0.98 Å
H ×1 at 0.5409 0.0064 0.7304; neighbours 1 O at 0.97 Å
O ×1 at 0.9359 0.0559 0.3233; neighbours 1 Cr at 1.85 Å, 2 Hg at 2.04–2.21 Å
O ×1 at 0.7652 0.4339 0.1436; neighbours 1 Cr at 1.64 Å, 1 Hg at 2.31 Å
O ×1 at 0.2113 0.8599 0.6394; neighbours 1 Cr at 1.81 Å, 1 Mg at 1.97 Å, 1 Hg at 2.03 Å
O ×1 at 0.1080 0.6225 0.8363; neighbours 1 Cr at 1.76 Å, 1 Hg at 2.03 Å, 1 Mg at 2.09 Å
O ×1 at 0.9424 0.6169 0.3319; neighbours 1 Cr at 1.60 Å
O ×1 at 0.3433 0.8447 0.1399; neighbours 1 Cr at 1.61 Å, 1 Hg at 2.53 Å
O ×1 at 0.1457 0.3163 0.6846; neighbours 1 Cr at 1.69 Å, 1 Mg at 2.03 Å
O ×1 at 0.5354 0.1935 0.8561; neighbours 1 Cr at 1.61 Å
O ×1 at 0.3580 0.6697 0.4025; neighbours 1 Cr at 1.78 Å, 2 Hg at 2.02–2.61 Å
O ×1 at 0.8104 0.8580 0.0558; neighbours 1 Cr at 1.73 Å, 2 Hg at 2.08–2.47 Å
O ×1 at 0.7971 0.2564 0.5704; neighbours 1 Cr at 1.78 Å, 1 Hg at 2.01 Å
O ×1 at 0.0596 0.2002 0.9414; neighbours 1 Cr at 1.70 Å, 1 Hg at 2.02 Å
O ×1 at 0.8906 0.7419 0.5306; neighbours 1 Cr at 1.68 Å, 1 Mg at 2.03 Å, 1 Hg at 2.56 Å
O ×1 at 0.5545 0.6988 0.9558; neighbours 1 Cr at 1.64 Å, 1 Hg at 2.67 Å
O ×1 at 0.2774 0.2100 0.4769; neighbours 1 Cr at 1.60 Å, 1 Hg at 2.69 Å
O ×1 at 0.3148 0.3731 0.0283; neighbours 1 Cr at 1.59 Å
O ×1 at 0.3934 0.1860 0.2504; neighbours 2 H at 0.97 Å, 1 Hg at 2.54 Å
O ×1 at 0.6394 0.8333 0.7456; neighbours 2 H at 0.97 Å, 1 Mg at 1.98 Å
Volume 405.3 Å³ per formula unit, formation energy -932 kcal/mol

Hg2Cr2H2O9
Space group C2/c (No. 15), 60 atoms in the conventional cell
Cell: a = 11.868 Å, b = 5.183 Å, c = 13.180 Å, β = 109.24 °
Cr ×8 at 0.6485 0.8102 0.0986; neighbours 4 O at 1.60–1.72 Å
Hg ×8 at 0.3764 0.7236 0.1254; neighbours 7 O at 2.06–2.72 Å
H ×8 at 0.4661 0.2367 0.2900; neighbours 1 O at 0.97 Å
O ×8 at 0.5488 0.8613 0.1663; neighbours 1 Cr at 1.72 Å, 2 Hg at 2.06–2.69 Å
O ×8 at 0.7550 0.6292 0.1695; neighbours 1 Cr at 1.60 Å, 1 Hg at 2.72 Å
O ×8 at 0.7018 0.1012 0.0731; neighbours 1 Cr at 1.71 Å, 2 Hg at 2.06–2.63 Å
O ×8 at 0.5831 0.6741 0.9851; neighbours 1 Cr at 1.60 Å, 1 Hg at 2.66 Å
O ×4 at 0.5000 0.3529 0.2500; neighbours 2 H at 0.97 Å, 2 Hg at 2.64 Å
Volume 191.4 Å³ per formula unit, formation energy -421 kcal/mol

NaCr2InH4O10
Space group C2 (No. 5), 36 atoms in the conventional cell
Cell: a = 10.649 Å, b = 5.582 Å, c = 7.382 Å, β = 112.74 °
Na ×2 at 0.0000 0.0025 0.0000; neighbours 6 O at 2.49–2.57 Å
Cr ×4 at 0.8860 0.5016 0.1773; neighbours 4 O at 1.61–1.69 Å
In ×2 at 0.0000 0.0015 0.5000; neighbours 6 O at 2.11–2.16 Å
H ×4 at 0.7205 0.9921 0.3054; neighbours 1 O at 0.98 Å
H ×4 at 0.7540 0.9681 0.5365; neighbours 1 O at 0.97 Å
O ×4 at 0.7851 0.0306 0.4379; neighbours 2 H at 0.97 Å, 1 In at 2.16 Å
O ×4 at 0.7467 0.4977 0.2165; neighbours 1 Cr at 1.62 Å, 1 Na at 2.49 Å
O ×4 at 0.8503 0.4968 0.9449; neighbours 1 Cr at 1.61 Å
O ×4 at 0.9805 0.2574 0.2773; neighbours 1 Cr at 1.69 Å, 1 In at 2.13 Å, 1 Na at 2.57 Å
O ×4 at 0.9761 0.7534 0.2726; neighbours 1 Cr at 1.69 Å, 1 In at 2.11 Å, 1 Na at 2.54 Å
Volume 202.4 Å³ per formula unit, formation energy -652 kcal/mol

K2MgCr2H4O10
Space group P-1 (No. 2), 19 atoms in the conventional cell
Cell: a = 5.644 Å, b = 6.367 Å, c = 7.470 Å, α = 110.19 °, β = 95.73 °, γ = 109.51 °
K ×2 at 0.3393 0.6984 0.2367; neighbours 9 O at 2.72–3.42 Å
Mg ×1 at 0.0000 0.0000 0.0000; neighbours 6 O at 2.05–2.10 Å
Cr ×2 at 0.6696 0.3365 0.2366; neighbours 4 O at 1.61–1.67 Å
H ×2 at 0.1146 0.1347 0.3872; neighbours 1 O at 0.98 Å
H ×2 at 0.9264 0.8597 0.3004; neighbours 1 O at 0.98 Å
O ×2 at 0.3633 0.8147 0.6265; neighbours 1 Cr at 1.61 Å, 2 K at 2.72 Å
O ×2 at 0.0505 0.9831 0.2691; neighbours 2 H at 0.98 Å, 1 Mg at 2.05 Å, 1 K at 2.78 Å
O ×2 at 0.7671 0.6313 0.3736; neighbours 1 Cr at 1.66 Å, 2 K at 2.75–3.42 Å
O ×2 at 0.6123 0.7513 0.9187; neighbours 1 Cr at 1.67 Å, 1 Mg at 2.10 Å, 2 K at 2.81–3.01 Å
O ×2 at 0.8868 0.2918 0.1082; neighbours 1 Cr at 1.67 Å, 1 Mg at 2.09 Å, 2 K at 2.74–2.79 Å
Volume 230.3 Å³ per formula unit, formation energy -805 kcal/mol

K2CrMo6H23O32
Space group P-1 (No. 2), 128 atoms in the conventional cell
Cell: a = 10.334 Å, b = 10.778 Å, c = 12.676 Å, α = 98.82 °, β = 94.95 °, γ = 98.22 °
K: neighbours 8 O at 2.71–3.08 Å
Cr: neighbours 6 O at 1.97 Å
Mo: neighbours 6 O at 1.70–2.31 Å
H: neighbours 1 O at 0.96–1.02 Å
O: neighbours 0 to 2 H at 0.96–1.02 Å, 0 to 1 Cr at 1.97 Å, 0 to 2 Mo at 1.70–2.31 Å, 0 to 2 K at 2.71–3.08 Å
Volume 686.2 Å³ per formula unit, formation energy -2304 kcal/mol